## Relaxed crystal structures (calculated, ±1.2 kcal/mol per atom)

### RbScHBP2O9
Space group P-1 (No. 2), 30 atoms in the conventional cell
Cell: a = 5.304 Å, b = 8.344 Å, c = 8.383 Å, α = 87.83 °, β = 86.79 °, γ = 80.07 °
Rb ×2 at 0.7232 0.1215 0.3238
Sc ×2 at 0.2817 0.7991 0.1930
B ×2 at 0.1128 0.4368 0.2744
P ×2 at 0.2125 0.1945 0.0596
P ×2 at 0.1905 0.3024 0.5802
H ×2 at 0.4082 0.4771 0.1282
O ×2 at 0.4598 0.2556 0.0029
O ×2 at 0.5650 0.7927 0.3569
O ×2 at 0.2846 0.5412 0.1996
O ×2 at 0.9676 0.2100 0.6013
O ×2 at 0.9607 0.6687 0.8427
O ×2 at 0.9447 0.8401 0.0754
O ×2 at 0.8759 0.5315 0.3379
O ×2 at 0.7237 0.9539 0.8279
O ×2 at 0.7474 0.6649 0.5995
Volume 182.4 Å³ per formula unit, formation energy -963 kcal/mol

### RbVHBP2O9
Space group P2_1/c (No. 14), 60 atoms in the conventional cell
Cell: a = 9.379 Å, b = 8.244 Å, c = 9.637 Å, β = 101.63 °
Rb ×4 at 0.3120 0.4011 0.9361
V ×4 at 0.2891 0.6502 0.5626
B ×4 at 0.1672 0.0636 0.8042
P ×4 at 0.4255 0.9386 0.7896
P ×4 at 0.0781 0.7422 0.7802
H ×4 at 0.0991 0.0859 0.9938
O ×4 at 0.4245 0.5127 0.6926
O ×4 at 0.3950 0.8470 0.6501
O ×4 at 0.4084 0.8345 0.9162
O ×4 at 0.3126 0.0822 0.7753
O ×4 at 0.1487 0.6290 0.6904
O ×4 at 0.1854 0.0549 0.9605
O ×4 at 0.1366 0.7183 0.9370
O ×4 at 0.0913 0.9208 0.7350
O ×4 at 0.0888 0.2110 0.7520
Volume 182.5 Å³ per formula unit, formation energy -870 kcal/mol